## Mixtures of solids and their lowest-energy products at 0 K (computed)

3 PtI4 + 4 Sc = 3 Pt + 4 ScI3   -435 ± 9 kcal/mol
3 IrF4 + 3 Mn = Ir + 2 IrF3 + 3 MnF2   -400 ± 8 kcal/mol
PuS2 + 2 Na = Na2S + PuS   -63 ± 10 kcal/mol
SnBr4 + 4 Li = Sn + 4 LiBr   -241 ± 4 kcal/mol
SrSe + Cs2Se: no products of lower energy found
LiCl + CdCl2: no products of lower energy found

MgI2 + ZnI2: no products of lower energy found

SrF2 + XeF6: no products of lower energy found

2 Ag2Te + Zr -> 4 Ag + ZrTe2
Formation energies (kJ/mol): Ag2Te -33; Zr 0; Ag 0; ZrTe2 -297.
ΔE = 4×(0) + 1×(-297) − 2×(-33) − 1×(0) = -231 ± 30 kJ/mol

3 Sb2O5 + La2O3 = 2 LaSb3O9   -422 ± 40 kJ/mol
TbBr3 + Y = Tb + YBr3   -52 ± 10 kJ/mol
Ho2O3 + Sr: no products of lower energy found
3 TcCl4 + 4 Ac = 3 Tc + 4 AcCl3   -3269 ± 40 kJ/mol
GaCl3 + Pr = Ga + PrCl3   -519 ± 10 kJ/mol
Gd2S3 + La2S3: no products of lower energy found
PtTe2 + Y2Te3: no products of lower energy found
3 P2S5 + 3 CoS = CoS2 + 2 P2S7 + 2 CoPS   -173 ± 60 kJ/mol
USe3 + 6 Cs = U + 3 Cs2Se   -639 ± 40 kJ/mol
3 SbCl5 + 5 Gd = 3 Sb + 5 GdCl3   -3672 ± 40 kJ/mol

TlBr3 + 3 Cs ⟶ Tl + 3 CsBr   −239 ± 3 kcal/mol
DyI3 + 3 Li ⟶ Dy + 3 LiI   −56 ± 3 kcal/mol
CdO + Ga2O3 ⟶ CdGa2O4   −3 ± 3 kcal/mol
InF3 + Xe: no products of lower energy found
ReSe2 + Gd2Se3: no products of lower energy found
H2S + Ag: no products of lower energy found
HfCl4 + 2 Eu ⟶ Hf + 2 EuCl2   −155 ± 3 kcal/mol
GeF4 + NdF3: no products of lower energy found
3 CoO + 2 Tm ⟶ 3 Co + Tm2O3   −288 ± 4 kcal/mol
5 La2Se3 + 4 SnSe2 ⟶ La10Se19 + 4 SnSe   −25 ± 30 kcal/mol